# Relaxed crystal structures (calculated, machine-learned potential, ±0.05 eV per atom)

Ca5Cu2Cd
Space group I4/mcm (No. 140), 32 atoms in the conventional cell
Cell: a = 7.906 Å, c = 14.717 Å
Ca ×16 at 0.1685 0.6685 0.3589; neighbours 3 Cu at 3.08–3.20 Å, 2 Cd at 3.35 Å, 11 Ca at 3.60–4.17 Å
Ca ×4 at 0.5000 0.5000 0.5000; neighbours 4 Cu at 3.18 Å, 8 Ca at 3.60 Å, 2 Cd at 3.68 Å
Cd ×4 at 0.5000 0.5000 0.2500; neighbours 10 Ca at 3.35–3.68 Å
Cu ×8 at 0.8858 0.6142 0.5000; neighbours 1 Cu at 2.55 Å, 8 Ca at 3.08–3.20 Å
Volume 230.0 Å³ per formula unit, formation energy -1.06 eV per formula unit

---

Ca3Cd2Ga4
Space group Cm (No. 8), 36 atoms in the conventional cell
Cell: a = 10.925 Å, b = 4.554 Å, c = 16.803 Å, β = 104.49 °
Ca ×2 at 0.7256 0.0000 0.2400; neighbours 8 Ga at 3.12–3.43 Å, 4 Cd at 3.30–3.37 Å, 4 Ca at 3.72–4.06 Å
Ca ×2 at 0.8871 0.5000 0.5684; neighbours 9 Ga at 3.12–3.42 Å, 3 Cd at 3.30–3.33 Å, 4 Ca at 3.74–3.98 Å
Ca ×2 at 0.0495 0.0000 0.8974; neighbours 5 Cd at 3.19–3.57 Å, 7 Ga at 3.19–3.38 Å, 4 Ca at 3.77–3.97 Å
Ca ×2 at 0.9462 0.0000 0.0987; neighbours 6 Cd at 3.15–3.47 Å, 6 Ga at 3.22–3.43 Å, 4 Ca at 3.78–4.06 Å
Ca ×2 at 0.1154 0.5000 0.4320; neighbours 9 Ga at 3.16–3.43 Å, 3 Cd at 3.18–3.25 Å, 4 Ca at 3.72–3.98 Å
Ca ×2 at 0.2780 0.0000 0.7622; neighbours 9 Ga at 3.16–3.45 Å, 3 Cd at 3.18–3.24 Å, 4 Ca at 3.74–3.97 Å
Cd ×2 at 0.7482 0.5000 0.1011; neighbours 2 Ga at 2.75–2.96 Å, 2 Cd at 2.77 Å, 6 Ca at 3.15–3.57 Å
Cd ×2 at 0.9113 0.0000 0.4281; neighbours 4 Ga at 2.68–2.95 Å, 6 Ca at 3.18–3.33 Å
Cd ×2 at 0.0722 0.5000 0.7565; neighbours 4 Ga at 2.68–2.93 Å, 6 Ca at 3.18–3.34 Å
Cd ×2 at 0.6189 0.0000 0.0339; neighbours 2 Ga at 2.74–2.96 Å, 2 Cd at 2.77 Å, 6 Ca at 3.19–3.47 Å
Ga ×2 at 0.7918 0.5000 0.3703; neighbours 2 Ga at 2.62–2.85 Å, 2 Cd at 2.68 Å, 6 Ca at 3.12–3.43 Å
Ga ×2 at 0.9523 0.0000 0.6993; neighbours 2 Ga at 2.62–2.85 Å, 2 Cd at 2.68 Å, 6 Ca at 3.12–3.45 Å
Ga ×2 at 0.9311 0.5000 0.2476; neighbours 3 Ga at 2.65–2.85 Å, 1 Cd at 2.75 Å, 6 Ca at 3.18–3.42 Å
Ga ×2 at 0.0914 0.0000 0.5764; neighbours 3 Ga at 2.66–2.85 Å, 1 Cd at 2.76 Å, 6 Ca at 3.17–3.38 Å
Ga ×2 at 0.2555 0.5000 0.9027; neighbours 2 Ga at 2.64 Å, 2 Cd at 2.75–2.96 Å, 6 Ca at 3.19–3.43 Å
Ga ×2 at 0.0496 0.0000 0.2979; neighbours 3 Ga at 2.62–2.65 Å, 1 Cd at 2.95 Å, 6 Ca at 3.16–3.43 Å
Ga ×2 at 0.2104 0.5000 0.6276; neighbours 3 Ga at 2.62–2.66 Å, 1 Cd at 2.93 Å, 6 Ca at 3.16–3.42 Å
Ga ×2 at 0.3653 0.0000 0.9600; neighbours 2 Ga at 2.64 Å, 2 Cd at 2.74–2.96 Å, 6 Ca at 3.22–3.38 Å
Volume 202.4 Å³ per formula unit, formation energy -4.04 eV per formula unit

---

CaHoCd2
Space group Fm-3m (No. 225), 16 atoms in the conventional cell
Cell: a = 7.457 Å
Ca ×4 at 0.0000 0.0000 0.0000; neighbours 8 Cd at 3.23 Å, 6 Ho at 3.73 Å
Ho ×4 at 0.5000 0.0000 0.0000; neighbours 8 Cd at 3.23 Å, 6 Ca at 3.73 Å
Cd ×8 at 0.2500 0.7500 0.7500; neighbours 4 Ho at 3.23 Å, 4 Ca at 3.23 Å
Volume 103.7 Å³ per formula unit, formation energy -1.28 eV per formula unit

---

Ca2CdIn
Space group Fm-3m (No. 225), 16 atoms in the conventional cell
Cell: a = 7.631 Å
Ca ×8 at 0.2500 0.2500 0.7500; neighbours 4 In at 3.30 Å, 4 Cd at 3.30 Å, 6 Ca at 3.82 Å
Cd ×4 at 0.5000 0.0000 0.0000; neighbours 8 Ca at 3.30 Å
In ×4 at 0.5000 0.0000 0.5000; neighbours 8 Ca at 3.30 Å
Volume 111.1 Å³ per formula unit, formation energy -1.65 eV per formula unit

---

KCa2Cd2Sb3
Space group Pnma (No. 62), 32 atoms in the conventional cell
Cell: a = 12.253 Å, b = 4.736 Å, c = 15.893 Å
K ×4 at 0.4118 0.7500 0.9566; neighbours 6 Sb at 3.35–4.25 Å, 4 K at 3.49–4.74 Å, 3 Cd at 3.53–3.81 Å, 4 Ca at 4.25–4.64 Å
Ca ×4 at 0.1018 0.7500 0.0762; neighbours 6 Sb at 3.21–3.71 Å, 5 Cd at 3.29–3.72 Å, 4 Ca at 3.91–4.38 Å, 1 K at 4.25 Å
Ca ×4 at 0.3594 0.7500 0.2216; neighbours 6 Sb at 3.18–3.48 Å, 3 Cd at 3.33–3.71 Å, 2 Ca at 3.91–4.38 Å, 3 K at 4.26–4.64 Å
Cd ×4 at 0.2986 0.7500 0.4259; neighbours 4 Sb at 2.84–2.91 Å, 4 Ca at 3.33–3.72 Å, 2 K at 3.53 Å
Cd ×4 at 0.3735 0.7500 0.7186; neighbours 4 Sb at 2.77–2.95 Å, 4 Ca at 3.29–3.71 Å, 1 K at 3.81 Å
Sb ×4 at 0.0811 0.7500 0.8751; neighbours 3 Cd at 2.90–2.95 Å, 5 Ca at 3.21–3.48 Å, 1 K at 4.25 Å
Sb ×4 at 0.1161 0.7500 0.3092; neighbours 3 Cd at 2.77–2.91 Å, 3 Ca at 3.18–3.71 Å, 2 K at 3.35 Å
Sb ×4 at 0.7081 0.7500 0.9096; neighbours 2 Cd at 2.84–2.87 Å, 4 Ca at 3.26–3.33 Å, 3 K at 3.50–3.71 Å
Volume 230.6 Å³ per formula unit, formation energy -6.04 eV per formula unit

---

Li2CaCd
Space group I4/mmm (No. 139), 8 atoms in the conventional cell
Cell: a = 4.773 Å, c = 8.033 Å
Li ×4 at 0.5000 0.0000 0.7500; neighbours 4 Cd at 3.12 Å, 4 Ca at 3.12 Å
Ca ×2 at 0.5000 0.5000 0.5000; neighbours 8 Li at 3.12 Å, 4 Cd at 3.38 Å
Cd ×2 at 0.0000 0.0000 0.5000; neighbours 8 Li at 3.12 Å, 4 Ca at 3.38 Å
Volume 91.5 Å³ per formula unit, formation energy -0.46 eV per formula unit

---

CaMgCd2
Space group Fm-3m (No. 225), 16 atoms in the conventional cell
Cell: a = 7.242 Å
Ca ×4 at 0.0000 0.0000 0.5000; neighbours 8 Cd at 3.14 Å, 6 Mg at 3.62 Å
Mg ×4 at 0.5000 0.5000 0.0000; neighbours 8 Cd at 3.14 Å, 6 Ca at 3.62 Å
Cd ×8 at 0.2500 0.2500 0.7500; neighbours 4 Ca at 3.14 Å, 4 Mg at 3.14 Å
Volume 94.9 Å³ per formula unit, formation energy -0.88 eV per formula unit

---

CaMgCd
Space group Amm2 (No. 38), 24 atoms in the conventional cell
Cell: a = 9.770 Å, b = 6.088 Å, c = 10.437 Å
Ca ×4 at 0.6849 0.0000 0.6681; neighbours 7 Cd at 3.48–3.57 Å, 5 Mg at 3.53 Å, 4 Ca at 3.61–3.70 Å
Ca ×4 at 0.8044 0.0000 0.3356; neighbours 5 Cd at 3.42–3.54 Å, 7 Mg at 3.48–3.59 Å, 4 Ca at 3.66–3.82 Å
Mg ×2 at 0.5000 0.0000 0.1626; neighbours 6 Cd at 2.97–3.04 Å, 6 Ca at 3.48–3.54 Å
Mg ×4 at 0.0000 0.7506 0.5848; neighbours 2 Cd at 3.00 Å, 4 Mg at 3.01–3.05 Å, 6 Ca at 3.54–3.58 Å
Mg ×2 at 0.0000 0.0000 0.8339; neighbours 2 Cd at 2.99 Å, 4 Mg at 3.01–3.03 Å, 6 Ca at 3.53–3.59 Å
Cd ×4 at 0.7512 0.0000 0.0015; neighbours 4 Mg at 2.97–3.00 Å, 2 Cd at 3.05 Å, 6 Ca at 3.53–3.57 Å
Cd ×4 at 0.5000 0.2455 0.4119; neighbours 4 Cd at 2.99–3.10 Å, 2 Mg at 3.00–3.04 Å, 6 Ca at 3.42–3.56 Å
Volume 77.6 Å³ per formula unit, formation energy -0.70 eV per formula unit